# Reactions of RbBr with bromides of the lanthanides (computed, from a machine-learned potential, ±0.06 eV)

| element | reaction | energy per formula unit of product (eV) | change in volume (%) |
| --- | --- | --- | --- |
| La | LaBr3 + 2 RbBr → Rb2LaBr5 | -0.34 | -3.7 |
| Ce | CeBr3 + 2 RbBr → Rb2CeBr5 | -0.40 | -3.9 |
| Pr | PrBr3 + 2 RbBr → Rb2PrBr5 | -0.41 | -3.9 |
| Nd | NdBr3 + 2 RbBr → Rb2NdBr5 | -0.46 | -4.0 |
| Sm | SmBr3 + 2 RbBr → Rb2SmBr5 | -0.49 | -4.3 |

# Reactions of RbI with iodides of the lanthanides (±6 kJ/mol)

element	reaction	energy per formula unit of product (kJ/mol)
La	LaI3 + 2 RbI -> Rb2LaI5	-25
Ce	CeI3 + 2 RbI -> Rb2CeI5	-25
Pr	PrI3 + 2 RbI -> Rb2PrI5	-71
Nd	NdI3 + 2 RbI -> Rb2NdI5	-70

# Reactions of RbCl with chlorides of the lanthanides (±1.7 kcal/mol)

| element | reaction | energy per formula unit of product (kcal/mol) | change in volume (%) |
| --- | --- | --- | --- |
| Pr | 2 PrCl3 + RbCl → RbPr2Cl7 | -1 | 6.5 |
| Gd | 2 GdCl3 + RbCl → RbGd2Cl7 | -8 | 8.2 |
| Tb | 2 TbCl3 + RbCl → RbTb2Cl7 | -10 | 8.1 |
| Dy | 2 DyCl3 + RbCl → RbDy2Cl7 | -13 | 6.9 |
| Ho | 2 HoCl3 + RbCl → RbHo2Cl7 | -35 | -15.5 |
| Er | 2 ErCl3 + RbCl → RbEr2Cl7 | -35 | -15.7 |

# Reactions of Rb2S with sulfides of the alkali metals (±7 kJ/mol)

| element | reaction | energy per formula unit of product (kJ/mol) |
| --- | --- | --- |
| Li | Li2S + Rb2S → 2 RbLiS | -11 |
| Na | Na2S + Rb2S → 2 RbNaS | -11 |
| K | K2S + Rb2S → 2 RbKS | -3 |

# Reactions of Rb2O with oxides of group 5 (±1.9 kcal/mol)

| element | reaction | energy per formula unit of product (kcal/mol) | change in volume (%) |
| --- | --- | --- | --- |
| V | V2O5 + Rb2O = 2 RbVO3 | -56 | 2.6 |
| Nb | Nb2O5 + Rb2O = 2 RbNbO3 | -45 | 7.6 |
| Ta | Ta2O5 + Rb2O = 2 RbTaO3 | -43 | 3.9 |

# Reactions of Rb2Se with selenides of the lanthanides (±12 kJ/mol)

La: reaction La2Se3 + Rb2Se -> 2 RbLaSe2; energy per formula unit of product -55 kJ/mol. Ce: reaction Ce2Se3 + Rb2Se -> 2 RbCeSe2; energy per formula unit of product -60 kJ/mol. Pr: reaction Pr2Se3 + Rb2Se -> 2 RbPrSe2; energy per formula unit of product -59 kJ/mol. Nd: reaction Nd2Se3 + Rb2Se -> 2 RbNdSe2; energy per formula unit of product -62 kJ/mol. Sm: reaction Sm2Se3 + Rb2Se -> 2 RbSmSe2; energy per formula unit of product -65 kJ/mol. Gd: reaction Gd2Se3 + Rb2Se -> 2 RbGdSe2; energy per formula unit of product -66 kJ/mol. Tb: reaction Tb2Se3 + Rb2Se -> 2 RbTbSe2; energy per formula unit of product -70 kJ/mol. Ho: reaction Ho2Se3 + Rb2Se -> 2 RbHoSe2; energy per formula unit of product -80 kJ/mol. Er: reaction Er2Se3 + Rb2Se -> 2 RbErSe2; energy per formula unit of product -80 kJ/mol. Lu: reaction Lu2Se3 + Rb2Se -> 2 RbLuSe2; energy per formula unit of product -75 kJ/mol.